## Crystal structure (calculated, from a machine-learned potential, ±0.04 eV/atom)

Th2P2O9
Space group Cmce (No. 64), 52 atoms in the conventional cell
Cell: a = 7.169 Å, b = 9.229 Å, c = 12.848 Å
Th ×8 at 0.0000 0.2076 0.5724; neighbours 7 O at 2.13–2.54 Å
P ×8 at 0.0000 0.1111 0.8595; neighbours 4 O at 1.51–1.55 Å
O ×8 at 0.0000 0.4488 0.6235; neighbours 1 P at 1.51 Å, 1 Th at 2.32 Å
O ×16 at 0.1673 0.6831 0.5836; neighbours 1 P at 1.55 Å, 2 Th at 2.40–2.54 Å
O ×8 at 0.0000 0.3524 0.2448; neighbours 1 P at 1.51 Å, 1 Th at 2.28 Å
O ×4 at 0.0000 0.0000 0.5000; neighbours 2 Th at 2.13 Å
Volume 212.5 Å³ per formula unit, formation energy -3.374 eV/atom